# Relaxed crystal structures (computed, machine-learned potential, ±0.05 eV per atom)

### RhPd3
Space group I4/mmm (No. 139), 8 atoms in the conventional cell
Cell: a = 3.865 Å, c = 7.663 Å
Pd ×4; neighbours 8 Pd at 2.72 Å, 4 Rh at 2.72 Å
Pd ×2; neighbours 8 Pd at 2.72 Å, 4 Rh at 2.73 Å
Rh ×2; neighbours 12 Pd at 2.72 Å
Volume 57.2 Å³ per formula unit, formation energy 0.26 eV per formula unit

### PrCo2In
Space group Pmma (No. 51), 8 atoms in the conventional cell
Cell: a = 5.108 Å, b = 4.074 Å, c = 7.214 Å
Pr ×2; neighbours 7 Co at 2.71–3.20 Å, 6 In at 3.28–3.35 Å, 6 Pr at 3.93–4.94 Å
In ×2; neighbours 4 Co at 2.75 Å, 6 Pr at 3.28–3.35 Å, 2 In at 3.46 Å
Co ×2; neighbours 6 Co at 2.48–2.55 Å, 2 In at 2.75 Å, 4 Pr at 3.20 Å
Co ×2; neighbours 6 Co at 2.48–2.82 Å, 3 Pr at 2.71–2.97 Å, 2 In at 2.75 Å
Volume 75.0 Å³ per formula unit, formation energy -1.17 eV per formula unit

### Mn3O5F
Space group Cmmm (No. 65), 36 atoms in the conventional cell
Cell: a = 6.178 Å, b = 19.380 Å, c = 2.898 Å
Mn ×4; neighbours 4 O at 1.85–1.89 Å, 2 F at 1.95 Å
Mn ×4; neighbours 6 O at 1.89–1.96 Å
Mn ×2; neighbours 6 O at 1.87–1.91 Å
Mn ×2; neighbours 4 O at 1.89 Å, 2 F at 2.13 Å
O ×4; neighbours 3 Mn at 1.85–1.96 Å
O ×8; neighbours 3 Mn at 1.89 Å
O ×4; neighbours 3 Mn at 1.87–1.89 Å
O ×4; neighbours 3 Mn at 1.90–1.91 Å
F ×4; neighbours 3 Mn at 1.95–2.13 Å
Volume 86.8 Å³ per formula unit, formation energy -17.76 eV per formula unit

### Y3Pd4
Space group R-3 (No. 148), 42 atoms in the conventional cell
Cell: a = 13.103 Å, c = 5.676 Å
Y ×18; neighbours 9 Pd at 2.83–3.31 Å, 9 Y at 3.44–4.38 Å
Pd ×3; neighbours 2 Pd at 2.84 Å, 6 Y at 2.86 Å
Pd ×3; neighbours 2 Pd at 2.84 Å, 6 Y at 2.94 Å
Pd ×18; neighbours 7 Y at 2.83–3.31 Å, 3 Pd at 2.90–2.96 Å
Volume 140.6 Å³ per formula unit, formation energy -6.62 eV per formula unit

### NaFeS2O2
Space group C2/c (No. 15), 24 atoms in the conventional cell
Cell: a = 9.289 Å, b = 9.131 Å, c = 5.014 Å, β = 114.27 °
Na ×4; neighbours 4 O at 2.27–2.34 Å
Fe ×4; neighbours 4 S at 2.12 Å, 2 Fe at 2.51 Å
S ×8; neighbours 1 O at 1.52 Å, 2 Fe at 2.12 Å
O ×8; neighbours 1 S at 1.52 Å, 2 Na at 2.27–2.34 Å
Volume 96.9 Å³ per formula unit, formation energy -5.58 eV per formula unit

### K2Ba5Si12O30
Space group C2/m (No. 12), 98 atoms in the conventional cell
Cell: a = 23.761 Å, b = 7.703 Å, c = 8.212 Å, β = 92.12 °
K ×4; neighbours 10 O at 2.78–3.49 Å
Ba ×4; neighbours 7 O at 2.69–2.87 Å
Ba ×2; neighbours 8 O at 2.68–2.91 Å
Ba ×4; neighbours 9 O at 2.63–3.23 Å
Si ×8; neighbours 4 O at 1.57–1.64 Å
Si ×8; neighbours 4 O at 1.58–1.64 Å
Si ×8; neighbours 4 O at 1.58–1.65 Å
O ×4; neighbours 2 Si at 1.64 Å, 1 Ba at 3.23 Å
O ×8; neighbours 2 Si at 1.62 Å, 1 Ba at 3.04 Å
O ×4; neighbours 2 Si at 1.62 Å, 1 Ba at 2.83 Å
O ×4; neighbours 2 Si at 1.64 Å, 2 K at 2.94–3.39 Å
O ×4; neighbours 2 Si at 1.64 Å, 2 K at 2.90 Å
O ×8; neighbours 2 Si at 1.64 Å, 1 Ba at 2.91 Å, 1 K at 3.49 Å
O ×8; neighbours 1 Si at 1.57 Å, 2 Ba at 2.63–2.87 Å, 1 K at 2.78 Å
O ×8; neighbours 1 Si at 1.58 Å, 3 Ba at 2.69–2.80 Å
O ×8; neighbours 1 Si at 1.58 Å, 2 Ba at 2.68–2.73 Å, 1 K at 2.89 Å
O ×4; neighbours 2 Si at 1.61 Å
Volume 751.0 Å³ per formula unit, formation energy -158.66 eV per formula unit

### LiN
Space group Immm (No. 71), 16 atoms in the conventional cell
Cell: a = 2.972 Å, b = 4.201 Å, c = 11.049 Å
Li ×4; neighbours 6 N at 2.14–2.24 Å
Li ×2; neighbours 8 N at 2.10 Å
Li ×2; neighbours 4 N at 1.99 Å
N ×8; neighbours 1 N at 1.26 Å, 6 Li at 1.99–2.24 Å
Volume 17.2 Å³ per formula unit, formation energy -0.50 eV per formula unit

### CaH12I2O14
Space group C2/c (No. 15), 116 atoms in the conventional cell
Cell: a = 19.824 Å, b = 5.538 Å, c = 11.386 Å, β = 120.28 °
Ca ×4; neighbours 8 O at 2.38–2.58 Å
H ×8; neighbours 1 O at 1.00 Å
H ×8; neighbours 1 O at 0.99 Å
H ×8; neighbours 1 O at 0.98 Å
H ×8; neighbours 1 O at 0.96 Å
H ×8; neighbours 1 O at 0.98 Å
H ×8; neighbours 1 O at 0.97 Å
I ×8; neighbours 6 O at 1.78–1.99 Å, 1 I at 3.10 Å
O ×8; neighbours 1 I at 1.78 Å, 1 Ca at 2.41 Å
O ×8; neighbours 1 I at 1.79 Å
O ×8; neighbours 1 H at 1.00 Å, 1 I at 1.90 Å
O ×8; neighbours 1 H at 0.99 Å, 1 I at 1.92 Å, 1 Ca at 2.58 Å
O ×8; neighbours 2 I at 1.94–1.99 Å
O ×8; neighbours 2 H at 0.96 Å, 1 Ca at 2.43 Å
O ×8; neighbours 2 H at 0.97 Å, 1 Ca at 2.38 Å
Volume 269.9 Å³ per formula unit, formation energy -29.53 eV per formula unit

# Relaxed crystal structures (±0.07 eV per atom)

LiFeSiO4
Space group Pc (No. 7), 28 atoms in the conventional cell
Cell: a = 8.435 Å, b = 5.121 Å, c = 8.302 Å, β = 107.60 °
Li ×2 at 0.9824 0.6619 0.0973; neighbours 4 O at 1.93–2.04 Å
Li ×2 at 0.4995 0.1743 0.2646; neighbours 4 O at 1.92–2.00 Å
Fe ×2 at 0.2483 0.8311 0.9989; neighbours 4 O at 1.85–1.89 Å
Fe ×2 at 0.7373 0.6700 0.3330; neighbours 4 O at 1.85–1.88 Å
Si ×2 at 0.8648 0.1750 0.2196; neighbours 4 O at 1.62–1.64 Å
Si ×2 at 0.3703 0.6776 0.3727; neighbours 4 O at 1.62 Å
O ×2 at 0.8863 0.3129 0.0516; neighbours 1 Si at 1.62 Å, 1 Fe at 1.87 Å, 1 Li at 1.95 Å
O ×2 at 0.3407 0.1659 0.0313; neighbours 1 Si at 1.62 Å, 1 Fe at 1.87 Å, 1 Li at 2.00 Å
O ×2 at 0.8300 0.8639 0.1918; neighbours 1 Si at 1.62 Å, 1 Fe at 1.88 Å, 1 Li at 1.99 Å
O ×2 at 0.7111 0.3182 0.2672; neighbours 1 Si at 1.64 Å, 1 Fe at 1.88 Å, 1 Li at 1.92 Å
O ×2 at 0.2151 0.7330 0.2044; neighbours 1 Si at 1.62 Å, 1 Fe at 1.88 Å, 1 Li at 1.93 Å
O ×2 at 0.5317 0.8003 0.3300; neighbours 1 Si at 1.63 Å, 1 Fe at 1.85 Å, 1 Li at 1.99 Å
O ×2 at 0.3930 0.3678 0.4132; neighbours 1 Si at 1.62 Å, 1 Fe at 1.89 Å, 1 Li at 2.00 Å
O ×2 at 0.0282 0.2310 0.3783; neighbours 1 Si at 1.62 Å, 1 Fe at 1.85 Å, 1 Li at 2.04 Å
Volume 85.5 Å³ per formula unit, formation energy -17.34 eV per formula unit

MgPbO3
Space group Amm2 (No. 38), 10 atoms in the conventional cell
Cell: a = 3.309 Å, b = 4.135 Å, c = 10.256 Å
Mg ×2 at 0.5000 0.5000 0.5268; neighbours 5 O at 1.96–2.10 Å
Pb ×2 at 0.0000 0.5000 0.8503; neighbours 6 O at 2.14–2.19 Å
O ×2 at 0.0000 0.0000 0.9142; neighbours 2 Mg at 2.02 Å, 2 Pb at 2.17 Å
O ×2 at 0.5000 0.5000 0.9906; neighbours 2 Mg at 2.10 Å, 2 Pb at 2.19 Å
O ×2 at 0.5000 0.5000 0.7180; neighbours 1 Mg at 1.96 Å, 2 Pb at 2.14 Å
Volume 70.2 Å³ per formula unit, formation energy -8.72 eV per formula unit

LiCuRh2Ru2O8
Space group Imm2 (No. 44), 28 atoms in the conventional cell
Cell: a = 5.557 Å, b = 6.087 Å, c = 8.795 Å
Li ×2 at 0.0000 0.0000 0.6195; neighbours 4 O at 1.92–2.00 Å
Cu ×2 at 0.5000 0.0000 0.8708; neighbours 4 O at 1.94–2.08 Å
Ru ×4 at 0.7237 0.0000 0.2498; neighbours 6 O at 1.98–2.05 Å, 1 Ru at 2.49 Å
Rh ×4 at 0.5000 0.2522 0.5012; neighbours 6 O at 2.02–2.05 Å
O ×4 at 0.0000 0.2221 0.2333; neighbours 1 Rh at 2.05 Å, 2 Ru at 2.05 Å, 1 Cu at 2.08 Å
O ×4 at 0.2432 0.0000 0.0210; neighbours 1 Cu at 1.94 Å, 1 Ru at 2.02 Å, 2 Rh at 2.03 Å
O ×4 at 0.5000 0.7474 0.2694; neighbours 2 Ru at 1.98 Å, 1 Li at 2.00 Å, 1 Rh at 2.04 Å
O ×4 at 0.2656 0.0000 0.4801; neighbours 1 Li at 1.92 Å, 2 Rh at 2.02 Å, 1 Ru at 2.03 Å
Volume 148.7 Å³ per formula unit, formation energy -14.72 eV per formula unit

Tm2Pt3Si3
Space group P-3m1 (No. 164), 8 atoms in the conventional cell
Cell: a = 3.862 Å, c = 11.873 Å
Tm ×2 at 0.0000 0.0000 0.2537; neighbours 4 Si at 2.92–3.02 Å, 4 Pt at 2.94–3.01 Å, 6 Tm at 3.86 Å
Si ×2 at 0.3333 0.6667 0.9178; neighbours 3 Pt at 2.43 Å, 3 Tm at 3.02 Å
Si ×1 at 0.0000 0.0000 0.5000; neighbours 6 Pt at 2.44 Å, 2 Tm at 2.92 Å
Pt ×2 at 0.6667 0.3333 0.5844; neighbours 3 Si at 2.44 Å, 3 Tm at 2.94 Å, 3 Pt at 3.00 Å
Pt ×1 at 0.0000 0.0000 0.0000; neighbours 6 Si at 2.43 Å, 2 Tm at 3.01 Å
Volume 153.4 Å³ per formula unit, formation energy -5.94 eV per formula unit
Same arrangement of atoms: Pr2Rh3P3

Li5Co3Cr2O10
Space group P1 (No. 1), 40 atoms in the conventional cell
Cell: a = 4.966 Å, b = 7.570 Å, c = 9.808 Å, α = 71.20 °, β = 80.32 °, γ = 71.08 °
Li ×1 at 0.9966 0.5084 0.2516; neighbours 6 O at 1.99–2.18 Å
Li ×1 at 0.0045 0.4961 0.7513; neighbours 6 O at 2.03–2.19 Å
Li ×1 at 0.4967 0.5949 0.1085; neighbours 6 O at 2.00–2.17 Å
Li ×1 at 0.4962 0.5825 0.6097; neighbours 6 O at 2.01–2.24 Å
Li ×1 at 0.4978 0.4163 0.3937; neighbours 6 O at 2.00–2.22 Å
Li ×1 at 0.5099 0.4167 0.8851; neighbours 6 O at 1.97–2.24 Å
Li ×1 at 0.4872 0.2066 0.2048; neighbours 6 O at 1.98–2.21 Å
Li ×1 at 0.4858 0.2172 0.7022; neighbours 6 O at 1.96–2.20 Å
Li ×1 at 0.5144 0.7805 0.2984; neighbours 6 O at 1.96–2.20 Å
Li ×1 at 0.5124 0.7837 0.7951; neighbours 6 O at 1.96–2.23 Å
Cr ×1 at 0.9952 0.3108 0.0544; neighbours 6 O at 1.81–2.03 Å
Cr ×1 at 0.9936 0.3052 0.5512; neighbours 6 O at 1.92–2.11 Å
Cr ×1 at 0.0052 0.6934 0.4494; neighbours 6 O at 1.93–2.12 Å
Cr ×1 at 0.0042 0.6974 0.9472; neighbours 6 O at 1.93–2.01 Å
Co ×1 at 0.5001 1.0000 0.5000; neighbours 6 O at 1.91–1.99 Å
Co ×1 at 0.5017 1.0000 0.0001; neighbours 6 O at 2.00–2.11 Å
Co ×1 at 0.0010 0.0995 0.3502; neighbours 6 O at 1.90–1.92 Å
Co ×1 at 0.0013 0.1013 0.8492; neighbours 6 O at 1.89–2.03 Å
Co ×1 at 0.9999 0.8996 0.1512; neighbours 6 O at 1.89–2.02 Å
Co ×1 at 0.0004 0.8993 0.6496; neighbours 6 O at 1.90–1.95 Å
O ×1 at 0.7849 0.1412 0.0209; neighbours 3 Co at 1.89–2.09 Å, 1 Cr at 2.03 Å, 2 Li at 2.21–2.23 Å
O ×1 at 0.7642 0.1318 0.5204; neighbours 3 Co at 1.91–1.95 Å, 1 Cr at 2.11 Å, 2 Li at 2.20–2.22 Å
O ×1 at 0.2339 0.8701 0.4779; neighbours 3 Co at 1.91–1.96 Å, 1 Cr at 2.12 Å, 2 Li at 2.20–2.24 Å
O ×1 at 0.2206 0.8612 0.9802; neighbours 3 Co at 1.89–2.07 Å, 1 Cr at 2.01 Å, 2 Li at 2.16–2.23 Å
O ×1 at 0.2202 0.0537 0.1790; neighbours 3 Co at 1.91–2.11 Å, 1 Cr at 2.01 Å, 2 Li at 2.11–2.20 Å
O ×1 at 0.2348 0.0489 0.6680; neighbours 3 Co at 1.93–2.03 Å, 1 Cr at 2.01 Å, 2 Li at 2.16–2.18 Å
O ×1 at 0.7664 0.9510 0.3319; neighbours 3 Co at 1.92–2.02 Å, 1 Cr at 2.01 Å, 2 Li at 2.12–2.19 Å
O ×1 at 0.7817 0.9486 0.8210; neighbours 3 Co at 1.92–2.11 Å, 1 Cr at 1.99 Å, 2 Li at 2.18 Å
O ×1 at 0.2307 0.4436 0.0657; neighbours 2 Cr at 1.81–1.98 Å, 4 Li at 2.06–2.17 Å
O ×1 at 0.2343 0.4504 0.5673; neighbours 2 Cr at 1.92 Å, 4 Li at 2.00–2.04 Å
O ×1 at 0.7643 0.5478 0.4322; neighbours 2 Cr at 1.93 Å, 4 Li at 2.00–2.04 Å
O ×1 at 0.7619 0.5467 0.9361; neighbours 2 Cr at 1.91–1.94 Å, 4 Li at 2.02–2.07 Å
O ×1 at 0.7693 0.7618 0.1197; neighbours 2 Co at 1.90–2.00 Å, 1 Cr at 1.99 Å, 3 Li at 2.00–2.17 Å
O ×1 at 0.7561 0.7728 0.6142; neighbours 2 Co at 1.90 Å, 3 Li at 1.98–2.24 Å, 1 Cr at 1.99 Å
O ×1 at 0.2438 0.2281 0.3845; neighbours 2 Co at 1.90–1.92 Å, 3 Li at 1.98–2.22 Å, 1 Cr at 2.00 Å
O ×1 at 0.2249 0.2392 0.8860; neighbours 2 Co at 1.89–2.00 Å, 1 Cr at 1.97 Å, 3 Li at 2.04–2.24 Å
O ×1 at 0.7730 0.3281 0.2217; neighbours 1 Cr at 1.83 Å, 1 Co at 1.92 Å, 4 Li at 1.98–2.13 Å
O ×1 at 0.7695 0.3310 0.7278; neighbours 1 Co at 1.90 Å, 1 Cr at 1.93 Å, 4 Li at 1.96–2.06 Å
O ×1 at 0.2308 0.6672 0.2717; neighbours 1 Co at 1.90 Å, 1 Cr at 1.94 Å, 4 Li at 1.96–2.06 Å
O ×1 at 0.2306 0.6672 0.7710; neighbours 1 Co at 1.90 Å, 1 Cr at 1.93 Å, 4 Li at 1.96–2.05 Å
Volume 164.7 Å³ per formula unit, formation energy -39.05 eV per formula unit

Mg6CoFeO8
Space group P4/mmm (No. 123), 16 atoms in the conventional cell
Cell: a = 4.211 Å, c = 8.418 Å
Mg ×1 at 0.0000 0.0000 0.0000; neighbours 6 O at 2.10 Å
Mg ×1 at 0.0000 0.0000 0.5000; neighbours 6 O at 2.10 Å
Mg ×4 at 0.5000 0.0000 0.2510; neighbours 6 O at 2.10–2.11 Å
Fe ×1 at 0.5000 0.5000 0.0000; neighbours 6 O at 2.11 Å
Co ×1 at 0.5000 0.5000 0.5000; neighbours 6 O at 2.10 Å
O ×2 at 0.5000 0.5000 0.2511; neighbours 1 Co at 2.10 Å, 4 Mg at 2.11 Å, 1 Fe at 2.11 Å
O ×2 at 0.0000 0.0000 0.2500; neighbours 6 Mg at 2.10 Å
O ×2 at 0.5000 0.0000 0.0000; neighbours 2 Fe at 2.11 Å, 4 Mg at 2.11 Å
O ×2 at 0.5000 0.0000 0.5000; neighbours 4 Mg at 2.10 Å, 2 Co at 2.11 Å
Volume 149.3 Å³ per formula unit, formation energy -42.66 eV per formula unit
Same arrangement of atoms: LiMg6MnO8, Mg6CdFeO8, Mg6FeVO8, Mg6NiYO8

AcAg2Sn
Space group Fm-3m (No. 225), 16 atoms in the conventional cell
Cell: a = 7.288 Å
Ac ×4 at 0.0000 0.0000 0.0000; neighbours 8 Ag at 3.16 Å, 6 Sn at 3.64 Å, 12 Ac at 5.15 Å
Ag ×8 at 0.2500 0.2500 0.7500; neighbours 4 Sn at 3.16 Å, 4 Ac at 3.16 Å
Sn ×4 at 0.5000 0.5000 0.5000; neighbours 8 Ag at 3.16 Å, 6 Ac at 3.64 Å
Volume 96.8 Å³ per formula unit, formation energy -1.49 eV per formula unit
Same arrangement of atoms: Li2CeSn, NdAu2Hg

MgSiO3
Space group Ibam (No. 72), 40 atoms in the conventional cell
Cell: a = 9.465 Å, b = 10.691 Å, c = 5.452 Å
Mg ×8 at 0.5000 0.7556 0.7500; neighbours 4 O at 1.92 Å
Si ×8 at 0.7547 0.0832 0.0000; neighbours 4 O at 1.61–1.63 Å
O ×8 at 0.7594 0.0000 0.2500; neighbours 2 Si at 1.63 Å
O ×8 at 0.3916 0.1613 0.5000; neighbours 1 Si at 1.62 Å, 2 Mg at 1.92 Å
O ×8 at 0.3913 0.6726 0.5000; neighbours 1 Si at 1.61 Å, 2 Mg at 1.92 Å
Volume 69.0 Å³ per formula unit, formation energy -15.81 eV per formula unit